Relaxed crystal structure (computed, ±0.03 eV per atom)

AuSe
Space group C2/m (No. 12), 16 atoms in the conventional cell
Cell: a = 12.101 Å, b = 3.693 Å, c = 8.372 Å, β = 102.94 °
Au ×4 at 0.5415 0.5000 0.2961; neighbours 4 Se at 2.48 Å
Au ×4 at 0.8513 0.5000 0.9900; neighbours 2 Se at 2.42 Å
Se ×4 at 0.9032 0.5000 0.2863; neighbours 3 Au at 2.42–2.48 Å
Se ×4 at 0.6796 0.0000 0.3062; neighbours 3 Au at 2.42–2.48 Å
Volume 45.6 Å³ per formula unit, formation energy −0.03 eV per formula unit